Pm2QIn, Q = Zn, Cd and Hg, space group Fm-3m (No. 225) (calculated, from a machine-learned potential, ±5 kJ/mol per atom)

{"compound": "Pm2ZnIn", "a (Å)": "7.446", "Q–Pm distance (Å)": "3.22", "energy of formation (kJ/mol)": "-186"}
{"compound": "Pm2CdIn", "a (Å)": "7.576", "Q–Pm distance (Å)": "3.28", "energy of formation (kJ/mol)": "-196"}
{"compound": "Pm2HgIn", "a (Å)": "7.555", "Q–Pm distance (Å)": "3.27", "energy of formation (kJ/mol)": "-239"}

* * *

Polymorphs of LaPm3 (±3 kJ/mol)

1) I4/mmm, 134.2 Å³ per formula unit, relative energy 0.0 kJ/mol
   La: 12 Pm at 3.62 Å, 4 La at 5.13 Å
   Pm: 8 Pm at 3.62 Å, 4 La at 3.62 Å
   Pm: 8 Pm at 3.62 Å, 4 La at 3.63 Å

2) P6_3/mmc, 136.4 Å³ per formula unit, relative energy 1.5 kJ/mol
   La: 12 Pm at 3.64–3.66 Å, 6 La at 5.15 Å
   Pm: 8 Pm at 3.60–3.71 Å, 4 La at 3.64–3.66 Å

* * *

Crystal structure (±5 kJ/mol per atom)

Li3Pm
Space group Fm-3m (No. 225), 16 atoms in the conventional cell
Cell: a = 7.259 Å
Li ×8; neighbours 4 Li at 3.14 Å, 4 Pm at 3.14 Å
Li ×4; neighbours 8 Li at 3.14 Å, 6 Pm at 3.63 Å
Pm ×4; neighbours 14 Li at 3.14–3.63 Å
Volume 95.6 Å³ per formula unit, formation energy 84 kJ/mol

* * *

Li2PmG, G = Si, Sn and Pb, space group Fm-3m (No. 225)

compound  a (Å)  volume per formula unit (Å³)  G–Li distance (Å)  formation energy from the elements (kJ/mol)
Li2PmSi   6.466  67.6                          2.80               -126
Li2PmSn   6.791  78.3                          2.94               -201
Li2PmPb   6.854  80.5                          2.97               -163

* * *

Polymorphs of Li3Pm (±0.6 kcal/mol)

a) P2_1/m, 93.7 Å³ per formula unit, energy above the lowest 0.0 kcal/mol
   Li: 7 Li at 2.79–3.04 Å, 2 Pm at 3.52 Å
   Li: 7 Li at 2.79–3.08 Å, 2 Pm at 3.61 Å
   Li: 4 Li at 2.79–2.82 Å, 4 Pm at 3.23–3.40 Å
   Pm: 8 Li at 3.23–3.61 Å, 6 Pm at 3.39–3.80 Å

b) Fm-3m, 95.6 Å³ per formula unit, energy above the lowest 10.3 kcal/mol
   Li: 4 Li at 3.14 Å, 4 Pm at 3.14 Å
   Li: 8 Li at 3.14 Å, 6 Pm at 3.63 Å
   Pm: 14 Li at 3.14–3.63 Å

* * *

Crystal structures (±1.2 kcal/mol per atom)

LiPm2Sn
Space group Fm-3m (No. 225), 16 atoms in the conventional cell
Cell: a = 7.478 Å
Li ×4; neighbours 8 Pm at 3.24 Å
Pm ×8; neighbours 4 Sn at 3.24 Å, 4 Li at 3.24 Å, 6 Pm at 3.74 Å
Sn ×4; neighbours 8 Pm at 3.24 Å
Volume 104.6 Å³ per formula unit, formation energy -47 kcal/mol

Li2PmSn
Space group Fm-3m (No. 225), 16 atoms in the conventional cell
Cell: a = 6.791 Å
Li ×8; neighbours 4 Pm at 2.94 Å, 4 Sn at 2.94 Å
Pm ×4; neighbours 8 Li at 2.94 Å, 6 Sn at 3.40 Å, 12 Pm at 4.80 Å
Sn ×4; neighbours 8 Li at 2.94 Å, 6 Pm at 3.40 Å
Volume 78.3 Å³ per formula unit, formation energy -48 kcal/mol

LiPmTl2
Space group Fm-3m (No. 225), 16 atoms in the conventional cell
Cell: a = 7.309 Å
Li ×4; neighbours 8 Tl at 3.16 Å, 6 Pm at 3.65 Å
Pm ×4; neighbours 8 Tl at 3.16 Å, 6 Li at 3.65 Å
Tl ×8; neighbours 4 Li at 3.16 Å, 4 Pm at 3.16 Å
Volume 97.6 Å³ per formula unit, formation energy -40 kcal/mol

Li2PmTl
Space group Fm-3m (No. 225), 16 atoms in the conventional cell
Cell: a = 6.858 Å
Li ×8; neighbours 4 Tl at 2.97 Å, 4 Pm at 2.97 Å
Pm ×4; neighbours 8 Li at 2.97 Å, 6 Tl at 3.43 Å, 12 Pm at 4.85 Å
Tl ×4; neighbours 8 Li at 2.97 Å, 6 Pm at 3.43 Å
Volume 80.6 Å³ per formula unit, formation energy -30 kcal/mol

* * *

MgPm2Q, Q = Al, Ga and Tl, space group Fm-3m (No. 225)

| compound | a (Å) | Q–Pm distance (Å) | formation energy from the elements (kcal/mol) |
| --- | --- | --- | --- |
| MgPm2Al | 7.445 | 3.22 | -29 |
| MgPm2Ga | 7.385 | 3.20 | -36 |
| MgPm2Tl | 7.623 | 3.30 | -33 |

* * *

Polymorphs of MgPm2 (±1.9 kJ/mol)

1) Cmcm, 89.0 Å³ per formula unit, relative energy 0.0 kJ/mol; a = 3.749 Å, b = 17.190 Å, c = 5.523 Å
   Pm (0.500, 0.911, 0.250): 6 Mg at 3.31–3.35 Å, 8 Pm at 3.66–4.11 Å
   Pm (0.000, 0.729, 0.250): 2 Mg at 3.31 Å, 10 Pm at 3.42–3.75 Å
   Mg (0.500, 0.570, 0.250): 8 Pm at 3.31–3.35 Å
2) I4/mmm, 89.5 Å³ per formula unit, relative energy 1.4 kJ/mol; a = 3.722 Å, c = 12.917 Å
   Pm (0.000, 0.000, 0.657): 4 Mg at 3.32 Å, 9 Pm at 3.56–4.06 Å
   Mg (0.500, 0.500, 0.500): 8 Pm at 3.32 Å